Crystal structure (calculated, ±1.2 kcal/mol per atom)

### LaPt2
Space group Fd-3m (No. 227), 24 atoms in the conventional cell
Cell: a = 7.761 Å
La ×8; neighbours 12 Pt at 3.22 Å, 4 La at 3.36 Å
Pt ×16; neighbours 6 Pt at 2.74 Å, 6 La at 3.22 Å
Volume 58.4 Å³ per formula unit, formation energy -71 kcal/mol
Same arrangement of atoms: DyAl2, Mg2Tm, CaPt2, SmNi2